## Relaxed crystal structure (calculated, ±3 kJ/mol per atom)

VPO5
Space group P2_1/c (No. 14), 28 atoms in the conventional cell
Cell: a = 4.950 Å, b = 10.260 Å, c = 7.116 Å, β = 111.55 °
V ×4; neighbours 6 O at 1.61–2.31 Å
P ×4; neighbours 4 O at 1.49–1.58 Å
O ×4; neighbours 1 P at 1.52 Å, 1 V at 1.86 Å
O ×4; neighbours 1 P at 1.58 Å, 1 V at 1.80 Å
O ×4; neighbours 2 V at 1.61–2.31 Å
O ×4; neighbours 1 P at 1.53 Å, 1 V at 1.88 Å
O ×4; neighbours 1 P at 1.49 Å, 1 V at 2.01 Å
Volume 84.0 Å³ per formula unit, formation energy −1570 kJ/mol

* * *

## Relaxed crystal structures

### DyY7O12
Space group I2_12_12_1 (No. 24), 80 atoms in the conventional cell
Cell: a = 10.577 Å, b = 10.579 Å, c = 10.579 Å
Dy ×4 at 0.2500 0.9678 0.0000; neighbours 6 O at 2.24–2.33 Å
Y ×4 at 0.7500 0.9673 0.5000; neighbours 6 O at 2.24–2.32 Å
Y ×8 at 0.7500 0.7504 0.7501; neighbours 6 O at 2.28 Å
Y ×4 at 0.0000 0.7500 0.4676; neighbours 6 O at 2.24–2.33 Å
Y ×4 at 0.9672 0.0000 0.7500; neighbours 6 O at 2.24–2.32 Å
Y ×4 at 0.4679 0.0000 0.7500; neighbours 6 O at 2.24–2.33 Å
Y ×4 at 0.5000 0.7500 0.0329; neighbours 6 O at 2.24–2.32 Å
O ×8 at 0.6199 0.1094 0.8483; neighbours 4 Y at 2.24–2.33 Å
O ×8 at 0.6091 0.6515 0.8801; neighbours 3 Y at 2.24–2.28 Å, 1 Dy at 2.33 Å
O ×8 at 0.1095 0.3482 0.8801; neighbours 4 Y at 2.24–2.32 Å
O ×8 at 0.8483 0.6201 0.3903; neighbours 1 Dy at 2.24 Å, 3 Y at 2.27–2.33 Å
O ×8 at 0.8482 0.8802 0.8906; neighbours 4 Y at 2.24–2.32 Å
O ×8 at 0.6198 0.6098 0.1522; neighbours 3 Y at 2.24–2.32 Å, 1 Dy at 2.27 Å
Volume 295.9 Å³ per formula unit, formation energy -7678 kJ/mol

### Mn3OF5
Space group P-1 (No. 2), 18 atoms in the conventional cell
Cell: a = 4.766 Å, b = 5.618 Å, c = 8.081 Å, α = 87.79 °, β = 89.52 °, γ = 86.61 °
Mn ×2 at 0.4655 0.3508 0.6900; neighbours 5 F at 2.07–2.20 Å, 1 O at 2.11 Å
Mn ×1 at 0.5000 0.0000 0.0000; neighbours 2 O at 1.90 Å, 4 F at 1.97–2.12 Å
Mn ×2 at 0.9996 0.1632 0.3350; neighbours 6 F at 2.03–2.13 Å
Mn ×1 at 0.0000 0.5000 0.0000; neighbours 2 O at 1.90 Å, 4 F at 2.05–2.06 Å
O ×2 at 0.7173 0.7229 0.0767; neighbours 3 Mn at 1.90–2.11 Å
F ×2 at 0.7838 0.2250 0.1066; neighbours 3 Mn at 2.06–2.13 Å
F ×2 at 0.8099 0.8607 0.4319; neighbours 3 Mn at 2.09 Å
F ×2 at 0.8250 0.5231 0.7689; neighbours 3 Mn at 2.05–2.13 Å
F ×2 at 0.6855 0.0301 0.7817; neighbours 3 Mn at 1.97–2.14 Å
F ×2 at 0.6815 0.3518 0.4485; neighbours 3 Mn at 2.03–2.20 Å
Volume 107.9 Å³ per formula unit, formation energy -2375 kJ/mol

### Li21V20O40
Space group I-4 (No. 82), 162 atoms in the conventional cell
Cell: a = 13.093 Å, c = 8.277 Å
Li ×8 at 0.0982 0.5494 0.6275; neighbours 6 O at 2.10–2.14 Å
Li ×8 at 0.5022 0.7537 0.6176; neighbours 6 O at 2.07–2.17 Å
Li ×8 at 0.4361 0.6277 0.8407; neighbours 6 O at 1.91–2.43 Å
Li ×8 at 0.8501 0.7951 0.8817; neighbours 6 O at 2.07–2.17 Å
Li ×8 at 0.8058 0.6523 0.1230; neighbours 6 O at 2.06–2.17 Å
Li ×2 at 0.5000 0.5000 0.0000; neighbours 4 O at 1.86 Å
V ×8 at 0.2998 0.6498 0.1242; neighbours 6 O at 2.02 Å
V ×8 at 0.5501 0.9004 0.8754; neighbours 6 O at 2.01–2.03 Å
V ×8 at 0.7003 0.8505 0.1257; neighbours 6 O at 2.01 Å
V ×8 at 0.5002 0.7501 0.1247; neighbours 6 O at 2.02 Å
V ×8 at 0.4500 0.5999 0.3740; neighbours 6 O at 2.01 Å
O ×8 at 0.2942 0.6485 0.8795; neighbours 3 Li at 1.91–2.17 Å, 3 V at 2.01–2.03 Å
O ×8 at 0.1048 0.5525 0.8807; neighbours 3 V at 2.02 Å, 3 Li at 2.10 Å
O ×8 at 0.2462 0.5046 0.1199; neighbours 3 Li at 1.91–2.17 Å, 3 V at 2.01–2.03 Å
O ×8 at 0.5475 0.9048 0.6307; neighbours 3 V at 2.01 Å, 3 Li at 2.06–2.14 Å
O ×8 at 0.6950 0.8476 0.8818; neighbours 3 V at 2.02 Å, 3 Li at 2.13 Å
O ×8 at 0.3527 0.7948 0.1301; neighbours 3 V at 2.02 Å, 3 Li at 2.07–2.14 Å
O ×8 at 0.4479 0.6042 0.1296; neighbours 4 Li at 1.86–2.43 Å, 3 V at 2.02 Å
O ×8 at 0.4954 0.7474 0.3683; neighbours 3 V at 2.02 Å, 3 Li at 2.07–2.14 Å
O ×8 at 0.3047 0.6519 0.3682; neighbours 3 V at 2.02 Å, 3 Li at 2.07–2.11 Å
O ×8 at 0.5959 0.5480 0.3828; neighbours 3 Li at 1.91–2.17 Å, 3 V at 2.01 Å
Volume 709.5 Å³ per formula unit, formation energy -19473 kJ/mol

### CaTi2O6
Space group P2_1/c (No. 14), 36 atoms in the conventional cell
Cell: a = 9.990 Å, b = 8.884 Å, c = 5.204 Å, β = 90.01 °
Ca ×4 at 0.2508 0.9927 0.9793; neighbours 6 O at 2.31–2.42 Å
Ti ×4 at 0.0258 0.6560 0.9854; neighbours 6 O at 1.83–2.21 Å, 1 Ti at 2.82 Å
Ti ×4 at 0.5085 0.6911 0.9997; neighbours 6 O at 1.86–2.17 Å, 2 Ti at 2.80 Å
O ×4 at 0.1078 0.0080 0.6262; neighbours 2 Ti at 1.83–1.96 Å, 1 Ca at 2.33 Å
O ×4 at 0.6063 0.4977 0.1456; neighbours 2 Ti at 2.12–2.17 Å, 1 Ca at 2.42 Å
O ×4 at 0.3892 0.3247 0.3087; neighbours 2 Ti at 1.86–1.91 Å, 1 Ca at 2.31 Å
O ×4 at 0.9021 0.8261 0.8372; neighbours 2 Ti at 2.10–2.21 Å, 1 Ca at 2.42 Å
O ×4 at 0.1098 0.8165 0.1691; neighbours 2 Ti at 1.86–1.91 Å, 1 Ca at 2.33 Å
O ×4 at 0.5937 0.3278 0.6945; neighbours 2 Ti at 1.88–1.90 Å, 1 Ca at 2.32 Å
Volume 115.5 Å³ per formula unit, formation energy -2341 kJ/mol

### SrCrO3
Space group C2/c (No. 15), 60 atoms in the conventional cell
Cell: a = 5.420 Å, b = 9.423 Å, c = 13.351 Å, β = 90.45 °
Sr ×8 at 0.0033 0.3310 0.5948; neighbours 12 O at 2.62–2.93 Å
Sr ×4 at 0.5000 0.4943 0.7500; neighbours 12 O at 2.65–2.87 Å
Cr ×8 at 0.9953 0.3375 0.3451; neighbours 6 O at 1.82–1.94 Å, 1 Cr at 2.54 Å
Cr ×4 at 0.5000 0.5000 0.5000; neighbours 6 O at 1.89–1.92 Å
O ×8 at 0.7645 0.4155 0.0759; neighbours 2 Cr at 1.82–1.92 Å, 4 Sr at 2.73–2.87 Å
O ×8 at 0.7362 0.4172 0.4133; neighbours 2 Cr at 1.84–1.90 Å, 4 Sr at 2.65–2.93 Å
O ×8 at 0.7702 0.2591 0.2463; neighbours 2 Cr at 1.92–1.94 Å, 4 Sr at 2.62–2.75 Å
O ×8 at 0.0141 0.1636 0.0815; neighbours 2 Cr at 1.89–1.91 Å, 4 Sr at 2.66–2.83 Å
O ×4 at 0.0000 0.4928 0.2500; neighbours 2 Cr at 1.94 Å, 4 Sr at 2.66–2.71 Å
Volume 56.8 Å³ per formula unit, formation energy -1268 kJ/mol

### Cr3B7BrO13
Space group F-43c (No. 219), 192 atoms in the conventional cell
Cell: a = 12.090 Å
Cr ×24 at 0.2500 0.2500 0.5000; neighbours 4 O at 2.05 Å, 2 Br at 3.02 Å
B ×32 at 0.9205 0.5795 0.9205; neighbours 4 O at 1.43–1.67 Å
B ×24 at 0.0000 0.5000 0.2500; neighbours 4 O at 1.46 Å
Br ×8 at 0.7500 0.7500 0.7500; neighbours 6 Cr at 3.02 Å
O ×96 at 0.0965 0.1796 0.5187; neighbours 2 B at 1.43–1.46 Å, 1 Cr at 2.05 Å
O ×8 at 0.0000 0.0000 0.5000; neighbours 4 B at 1.67 Å
Volume 220.9 Å³ per formula unit, formation energy -5842 kJ/mol